## La2MnSe2O2 polymorphs (calculated, machine-learned potential, ±5 kJ/mol)

a) Pnma, 143.6 Å³ per formula unit, energy above the lowest 0.0 kJ/mol
   La: 3 to 4 O at 2.31–2.46 Å, 4 to 5 Se at 3.08–3.45 Å
   Mn: 0 to 2 O at 1.98 Å, 4 Se at 2.55–2.92 Å
   Se: 0 to 4 Mn at 2.55–2.92 Å, 2 to 6 La at 3.08–3.45 Å
   O: 0 to 1 Mn at 1.98 Å, 3 to 4 La at 2.31–2.46 Å

b) Cmc2_1, 143.4 Å³ per formula unit, energy above the lowest 0.4 kJ/mol
   La: 3 to 4 O at 2.32–2.47 Å, 4 to 5 Se at 3.08–3.45 Å
   Mn: 4 Se at 2.55–2.92 Å, 0 to 2 O at 1.98 Å
   Se: 0 to 4 Mn at 2.55–2.92 Å, 2 to 6 La at 3.08–3.45 Å
   O: 3 to 4 La at 2.32–2.47 Å, 0 to 1 Mn at 1.98 Å


## La2MoO6 polymorphs (±7 meV/atom)

A) I4_1/acd, 133.0 Å³ per formula unit, relative energy 0 meV/atom; a = 5.772 Å, c = 31.943 Å; origin choice 2
   La (0.000, 0.250, 0.211): 8 O at 2.37–2.70 Å
   Mo (0.000, 0.250, 0.375): 4 O at 1.78 Å
   O (0.750, 0.494, 0.000): 4 La at 2.37–2.40 Å
   O (0.167, 0.581, 0.160): 1 Mo at 1.78 Å, 2 La at 2.69 Å

B) R-3, 123.4 Å³ per formula unit, relative energy 158 meV/atom; a = 5.795 Å, c = 12.729 Å
   La (0.000, 0.000, 0.741): 9 O at 2.36–2.80 Å
   Mo (0.667, 0.333, 0.333): 6 O at 1.90 Å
   O (0.372, 0.280, 0.417): 1 Mo at 1.90 Å, 3 La at 2.36–2.80 Å

C) P2_1/c, 131.6 Å³ per formula unit, relative energy 90 meV/atom; a = 5.506 Å, b = 6.277 Å, c = 8.993 Å, β = 122.1 °
   La (0.784, 0.589, 0.748): 9 O at 2.40–3.41 Å
   Mo (0.500, 0.500, 0.000): 6 O at 1.89–1.92 Å
   O (0.397, 0.053, 0.266): 1 Mo at 1.89 Å, 3 La at 2.40–3.41 Å
   O (0.704, 0.266, 0.570): 1 Mo at 1.92 Å, 3 La at 2.48–2.83 Å
   O (0.160, 0.353, 0.953): 1 Mo at 1.92 Å, 3 La at 2.41–2.59 Å

D) I-42m, 147.4 Å³ per formula unit, relative energy 92 meV/atom; a = 4.272 Å, c = 16.152 Å
   La (0.000, 0.000, 0.180): 6 O at 2.42–2.45 Å
   Mo (0.500, 0.500, 0.000): 4 O at 1.76 Å
   O (0.268, 0.268, 0.066): 1 Mo at 1.76 Å, 1 La at 2.45 Å
   O (0.000, 0.500, 0.250): 4 La at 2.42 Å


## La2Nb2N2O5 polymorphs

1) P1, 145.7 Å³ per formula unit, energy above the lowest 67 meV/atom
   La: 3 to 10 O at 2.32–3.36 Å, 1 to 5 N at 2.47–3.40 Å
   Nb: 0 to 3 N at 1.84–2.16 Å, 3 to 6 O at 1.85–2.37 Å
   N: 0 to 1 N at 1.34 Å, 1 to 2 Nb at 1.84–2.16 Å, 2 to 4 La at 2.47–3.40 Å
   O: 1 to 2 Nb at 1.85–2.37 Å, 2 to 4 La at 2.32–3.36 Å

2) Cc, 148.3 Å³ per formula unit, energy above the lowest 0 meV/atom
   La: 8 O at 2.42–3.31 Å, 2 to 4 N at 2.59–3.29 Å
   Nb: 2 N at 1.86–2.31 Å, 4 O at 1.90–2.20 Å
   N: 2 Nb at 1.86–2.31 Å, 3 La at 2.59–3.29 Å
   O: 1 to 2 Nb at 1.90–2.20 Å, 2 to 4 La at 2.42–3.31 Å

3) P1, 149.7 Å³ per formula unit, energy above the lowest 4 meV/atom
   La: 4 to 10 O at 2.41–3.40 Å, 0 to 5 N at 2.42–3.12 Å
   Nb: 0 to 4 N at 1.82–2.22 Å, 2 to 6 O at 1.83–2.41 Å
   N: 1 to 2 Nb at 1.82–2.22 Å, 2 to 3 La at 2.42–3.12 Å
   O: 1 to 2 Nb at 1.83–2.41 Å, 2 to 4 La at 2.41–3.40 Å